# Relaxed crystal structure (calculated, ±0.03 eV per atom)

Co3OF5
Space group C2/m (No. 12), 36 atoms in the conventional cell
Cell: a = 8.961 Å, b = 6.654 Å, c = 7.160 Å, β = 109.97 °
Co ×4 at 0.1775 0.5000 0.6485
Co ×4 at 0.1657 0.5000 0.1754
Co ×2 at 0.0000 0.0000 0.0000
Co ×2 at 0.5000 0.5000 0.5000
O ×4 at 0.7302 0.5000 0.5283
F ×8 at 0.1706 0.8039 0.1647
F ×4 at 0.0716 0.5000 0.8629
F ×4 at 0.3993 0.5000 0.2014
F ×4 at 0.0000 0.6909 0.5000
Volume 100.3 Å³ per formula unit, formation energy -18.40 eV per formula unit